Crystal structures (calculated, machine-learned potential, ±0.05 eV per atom)

### FeHO2
Space group P1 (No. 1), 64 atoms in the conventional cell
Cell: a = 6.035 Å, b = 9.199 Å, c = 11.050 Å, α = 84.41 °, β = 89.83 °, γ = 89.31 °
Fe: neighbours 6 O at 1.87–2.53 Å
H: neighbours 1 O at 0.97–1.01 Å
O: neighbours 3 Fe at 1.87–2.53 Å, 0 to 1 H at 0.97–1.01 Å
Volume 38.2 Å³ per formula unit, formation energy -5.61 eV per formula unit

---

### Fe8H10O17
Space group P1 (No. 1), 70 atoms in the conventional cell
Cell: a = 6.002 Å, b = 9.845 Å, c = 10.818 Å, α = 93.95 °, β = 90.10 °, γ = 91.41 °
Fe: neighbours 6 O at 1.85–2.55 Å
H: neighbours 1 O at 0.96–1.01 Å
O: neighbours 0 to 2 H at 0.96–1.01 Å, 1 to 4 Fe at 1.85–2.55 Å
Volume 318.8 Å³ per formula unit, formation energy -48.19 eV per formula unit